## Lowest-energy products of mixtures of solids, 0 K (calculated)

10 GeF2 + 4 V ⟶ 7 Ge + Ge3F8 + 4 VF3
Formation energies (eV): GeF2 -6.493; V 0.000; Ge 0.000; Ge3F8 -26.252; VF3 -12.669.
ΔE = 7×(0.000) + 1×(-26.252) + 4×(-12.669) − 10×(-6.493) − 4×(0.000) ≈ -12.00 ± 0.7 eV

BeBr2 + YbBr3: no products of lower energy found

TcS2 + CeS2: no products of lower energy found

PI3 + NiI2: no products of lower energy found

2 TlCl3 + 5 MoCl4 ⟶ 4 MoCl5 + Tl2MoCl6
Formation energies (eV): TlCl3 -3.24588; MoCl4 -4.79515; MoCl5 -5.28042; Tl2MoCl6 -9.85095.
ΔE = 4×(-5.28042) + 1×(-9.85095) − 2×(-3.24588) − 5×(-4.79515) ≈ -0.51 ± 0.2 eV

DyN + Er ⟶ Dy + ErN
Formation energies (eV): DyN -3.74; Er 0.00; Dy 0.00; ErN -3.91.
ΔE = 1×(0.00) + 1×(-3.91) − 1×(-3.74) − 1×(0.00) = -0.17 ± 0.3 eV


MoS2 + 2 Sr → Mo + 2 SrS   -7.06 ± 0.17 eV
YbF3 + AsF5: no products of lower energy found
AlI3 + ThI4: no products of lower energy found
ErCl3 + Mo: no products of lower energy found
CsF + Au: no products of lower energy found
Yb2S3 + 2 Na → Na2S + 2 YbS   -3.16 ± 0.2 eV


Tc2O7 + 3 Pd = 3 PdO + 2 TcO2   -42 ± 5 kcal/mol
BeS + IrS2: no products of lower energy found
Eu2O3 + SiO2 = Eu2SiO5   -19 ± 3 kcal/mol
TbBr3 + Mn: no products of lower energy found


CaI2 + CeI3: no products of lower energy found
Tl2O3 + Hg: no products of lower energy found
Tm2Te3 + MgTe: no products of lower energy found
PdS + 2 Cd ⟶ PdCd + CdS   -40 ± 3 kcal/mol
2 AlBr3 + CdBr2 ⟶ CdAl2Br8   -5 ± 1.8 kcal/mol
PdI2 + KI: no products of lower energy found
6 GeS + 2 U ⟶ 5 Ge + GeS2 + 2 US2   -199 ± 30 kcal/mol
Rh2S3 + Ho2S3: no products of lower energy found